# Crystal structures (computed, from a machine-learned potential, ±0.05 eV per atom)

### RbNaMg14
Space group P-6m2 (No. 187), 16 atoms in the conventional cell
Cell: a = 6.671 Å, c = 10.630 Å
Rb ×1 at 0.0000 0.0000 0.5000; neighbours 12 Mg at 3.34–3.43 Å
Na ×1 at 0.0000 0.0000 0.0000; neighbours 12 Mg at 3.24–3.34 Å
Mg ×3 at 0.9973 0.4986 0.0000; neighbours 10 Mg at 3.17–3.36 Å, 2 Na at 3.34 Å
Mg ×3 at 0.0097 0.5049 0.5000; neighbours 10 Mg at 3.24–3.43 Å, 2 Rb at 3.34 Å
Mg ×6 at 0.1741 0.8259 0.2388; neighbours 10 Mg at 3.17–3.48 Å, 1 Na at 3.24 Å, 1 Rb at 3.43 Å
Mg ×2 at 0.6667 0.3333 0.2554; neighbours 12 Mg at 3.27–3.34 Å
Volume 409.6 Å³ per formula unit, formation energy 2.48 eV per formula unit

### Li2AlFeO4
Space group P2_1/c (No. 14), 32 atoms in the conventional cell
Cell: a = 6.228 Å, b = 5.237 Å, c = 10.771 Å, β = 90.78 °
Li ×4 at 0.4907 0.8257 0.8278; neighbours 4 O at 1.90–2.06 Å
Li ×4 at 0.2511 0.6714 0.5815; neighbours 4 O at 1.88–2.09 Å
Al ×4 at 0.9949 0.6799 0.8328; neighbours 4 O at 1.73–1.82 Å
Fe ×4 at 0.2696 0.3234 0.9205; neighbours 4 O at 1.76–2.06 Å
O ×4 at 0.4818 0.1922 0.8353; neighbours 1 Fe at 1.76 Å, 3 Li at 1.88–1.92 Å
O ×4 at 0.2391 0.6871 0.9166; neighbours 1 Al at 1.76 Å, 1 Fe at 1.91 Å, 2 Li at 1.93–1.98 Å
O ×4 at 0.2175 0.2964 0.5816; neighbours 1 Al at 1.73 Å, 1 Fe at 1.88 Å, 2 Li at 1.97–2.06 Å
O ×4 at 0.0070 0.8355 0.6871; neighbours 2 Al at 1.77–1.82 Å, 1 Fe at 2.06 Å, 1 Li at 2.09 Å
Volume 87.8 Å³ per formula unit, formation energy -19.28 eV per formula unit

### K2LiTlF6
Space group Fm-3m (No. 225), 40 atoms in the conventional cell
Cell: a = 8.277 Å
K ×8 at 0.2500 0.2500 0.7500; neighbours 12 F at 2.93 Å
Li ×4 at 0.5000 0.5000 0.5000; neighbours 6 F at 2.01 Å
Tl ×4 at 0.5000 0.5000 0.0000; neighbours 6 F at 2.13 Å
F ×24 at 0.2570 0.0000 0.0000; neighbours 1 Li at 2.01 Å, 1 Tl at 2.13 Å, 4 K at 2.93 Å
Volume 141.7 Å³ per formula unit, formation energy -26.56 eV per formula unit

### CsMg14GaO16
Space group Pm (No. 6), 32 atoms in the conventional cell
Cell: a = 8.158 Å, b = 4.043 Å, c = 10.974 Å, β = 91.49 °
Cs ×1 at 0.0233 0.5000 0.0695; neighbours 10 O at 2.67–4.05 Å
Mg ×1 at 0.5046 0.5000 0.0061; neighbours 4 O at 1.93–2.13 Å
Mg ×1 at 0.9966 0.5000 0.5212; neighbours 6 O at 1.97–2.13 Å
Mg ×1 at 0.7736 0.0000 0.9121; neighbours 4 O at 1.96–2.08 Å
Mg ×1 at 0.2595 0.0000 0.9181; neighbours 5 O at 2.01–2.36 Å
Mg ×1 at 0.7482 0.0000 0.5132; neighbours 6 O at 2.02–2.30 Å
Mg ×1 at 0.2461 0.0000 0.5158; neighbours 6 O at 2.03–2.28 Å
Mg ×1 at 0.0068 0.0000 0.7280; neighbours 6 O at 2.01–2.33 Å
Mg ×1 at 0.5030 0.0000 0.6959; neighbours 5 O at 1.99–2.03 Å
Mg ×1 at 0.9907 0.0000 0.3293; neighbours 5 O at 2.02–2.04 Å
Mg ×1 at 0.4870 0.0000 0.2536; neighbours 5 O at 2.09–2.15 Å
Mg ×1 at 0.7527 0.5000 0.7325; neighbours 6 O at 2.03–2.48 Å
Mg ×1 at 0.2552 0.5000 0.7304; neighbours 6 O at 2.00–2.44 Å
Mg ×1 at 0.7413 0.5000 0.3205; neighbours 5 O at 2.03–2.05 Å
Mg ×1 at 0.2407 0.5000 0.3237; neighbours 5 O at 2.02–2.04 Å
Ga ×1 at 0.4974 0.5000 0.5040; neighbours 6 O at 1.96–2.08 Å
O ×1 at 0.0017 0.5000 0.7005; neighbours 5 Mg at 1.97–2.09 Å, 1 Cs at 4.05 Å
O ×1 at 0.5045 0.5000 0.6823; neighbours 1 Ga at 1.96 Å, 4 Mg at 2.03–2.11 Å
O ×1 at 0.9906 0.5000 0.3298; neighbours 5 Mg at 2.02–2.10 Å, 1 Cs at 2.88 Å
O ×1 at 0.4903 0.5000 0.3146; neighbours 4 Mg at 2.04–2.13 Å, 1 Ga at 2.08 Å
O ×1 at 0.7460 0.0000 0.7227; neighbours 6 Mg at 2.00–2.30 Å
O ×1 at 0.2620 0.0000 0.7169; neighbours 6 Mg at 1.99–2.21 Å
O ×1 at 0.7432 0.0000 0.3058; neighbours 5 Mg at 2.03–2.27 Å, 2 Cs at 4.04 Å
O ×1 at 0.2369 0.0000 0.3079; neighbours 5 Mg at 2.03–2.28 Å, 2 Cs at 3.71 Å
O ×1 at 0.0133 0.0000 0.9110; neighbours 3 Mg at 1.96–2.01 Å, 2 Cs at 2.67 Å
O ×1 at 0.4791 0.0000 0.0626; neighbours 4 Mg at 2.09–2.36 Å
O ×1 at 0.9966 0.0000 0.5154; neighbours 6 Mg at 2.02–2.33 Å
O ×1 at 0.4979 0.0000 0.5113; neighbours 2 Ga at 2.02 Å, 3 Mg at 2.03–2.06 Å
O ×1 at 0.7135 0.5000 0.9206; neighbours 4 Mg at 1.97–2.10 Å, 1 Cs at 2.97 Å
O ×1 at 0.3037 0.5000 0.9099; neighbours 4 Mg at 1.93–2.06 Å, 1 Cs at 2.92 Å
O ×1 at 0.7373 0.5000 0.5066; neighbours 1 Ga at 1.96 Å, 5 Mg at 2.02–2.48 Å
O ×1 at 0.2568 0.5000 0.5081; neighbours 1 Ga at 1.96 Å, 5 Mg at 2.02–2.44 Å
Volume 361.8 Å³ per formula unit, formation energy -89.13 eV per formula unit